# V2Se2O13 polymorphs (calculated, ±3 kcal/mol)

1) P-1, 273.9 Å³ per formula unit, relative energy 59.3 kcal/mol
   V: 4 O at 1.60–1.85 Å
   Se: 3 O at 1.70–1.74 Å
   O: 0 to 1 Se at 1.70–1.74 Å, 0 to 1 V at 1.60–1.85 Å, 0 to 2 O at 1.27 Å
2) P1, 261.3 Å³ per formula unit, relative energy 0.0 kcal/mol
   V: 5 to 6 O at 1.56–2.70 Å
   Se: 3 O at 1.62–1.82 Å
   O: 0 to 1 Se at 1.62–1.82 Å, 0 to 2 V at 1.56–2.70 Å, 0 to 2 O at 1.18–1.58 Å

---

# V2Se2O9 polymorphs (±2 kcal/mol)

A) P2_1/c, 171.2 Å³ per formula unit, energy above the lowest 1.9 kcal/mol; a = 7.138 Å, b = 7.038 Å, c = 13.913 Å, β = 101.5 °
   V: 5 to 6 O at 1.58–2.37 Å
   Se: 3 O at 1.69–1.72 Å
   O: 0 to 1 Se at 1.69–1.72 Å, 1 to 3 V at 1.58–2.37 Å

B) P2_1/c, 169.8 Å³ per formula unit, energy above the lowest 0.0 kcal/mol; a = 8.042 Å, b = 10.320 Å, c = 10.227 Å, β = 126.9 °
   V: 6 O at 1.58–2.44 Å
   Se: 3 O at 1.67–1.73 Å
   O: 1 to 2 V at 1.58–2.44 Å, 0 to 1 Se at 1.67–1.73 Å

---

# V2Te2O9 polymorphs (±8 kJ/mol)

1) Fdd2, 169.4 Å³ per formula unit, energy above the lowest 0.9 kJ/mol; a = 6.768 Å, b = 27.914 Å, c = 7.173 Å
   V: 6 O at 1.61–2.27 Å
   Te: 3 O at 1.86–1.92 Å
   O: 0 to 2 Te at 1.86–1.92 Å, 0 to 2 V at 1.61–2.27 Å
2) P2_1/c, 170.7 Å³ per formula unit, energy above the lowest 0.0 kJ/mol; a = 7.210 Å, b = 9.456 Å, c = 10.044 Å, β = 94.1 °
   V: 5 to 6 O at 1.59–2.29 Å
   Te: 4 to 5 O at 1.87–2.44 Å
   O: 1 to 2 V at 1.59–2.29 Å, 0 to 2 Te at 1.87–2.44 Å

---

# V2WOs polymorphs (±7 meV/atom)

A) Pm, 56.4 Å³ per formula unit, energy above the lowest 75 meV/atom
   V: 4 W at 2.59–3.10 Å, 6 V at 2.59–3.03 Å, 4 Os at 2.63–3.03 Å
   V: 4 Os at 2.55–3.11 Å, 6 V at 2.59–3.03 Å, 4 W at 2.63–3.06 Å
   Os: 8 V at 2.55–3.11 Å, 4 W at 2.65–3.03 Å, 2 Os at 2.69 Å
   W: 8 V at 2.59–3.10 Å, 4 Os at 2.65–3.03 Å, 2 W at 2.69 Å
B) Fm-3m, 55.8 Å³ per formula unit, energy above the lowest 0 meV/atom
   V: 4 W at 2.63 Å, 4 Os at 2.63 Å, 6 V at 3.03 Å
   Os: 8 V at 2.63 Å, 6 W at 3.03 Å
   W: 8 V at 2.63 Å, 6 Os at 3.03 Å

---

# V3Ag polymorphs

A) I4/mmm, 58.5 Å³ per formula unit, relative energy 0 meV/atom
   V: 12 V at 2.70–3.82 Å, 4 Ag at 2.77 Å
   V: 4 Ag at 2.70 Å, 12 V at 2.77–3.82 Å
   Ag: 12 V at 2.70–2.77 Å
B) Pm-3m, 58.4 Å³ per formula unit, relative energy 6 meV/atom
   V: 4 Ag at 2.74 Å, 8 V at 2.74 Å
   Ag: 12 V at 2.74 Å

---

# V3F10 polymorphs

a) P222_1, 166.0 Å³ per formula unit, relative energy 2 meV/atom
   V: 6 to 7 F at 1.86–2.02 Å
   F: 2 V at 1.86–2.02 Å

b) P1, 166.8 Å³ per formula unit, relative energy 0 meV/atom
   V: 6 to 7 F at 1.79–2.13 Å
   F: 2 V at 1.79–2.13 Å

c) Pmc2_1, 167.0 Å³ per formula unit, relative energy 29 meV/atom
   V: 6 to 7 F at 1.84–2.04 Å
   F: 2 V at 1.84–2.04 Å